TlPO3 polymorphs (computed, machine-learned potential, ±7 meV/atom)

a) Pbcn, 77.4 Å³ per formula unit, energy above the lowest 8 meV/atom
   Tl: 4 to 6 O at 2.58–3.09 Å
   P: 4 O at 1.48–1.61 Å
   O: 1 to 2 P at 1.48–1.61 Å, 0 to 4 Tl at 2.58–3.09 Å

b) P-42_1c, 78.9 Å³ per formula unit, energy above the lowest 0 meV/atom
   Tl: 4 to 6 O at 2.64–3.06 Å
   P: 4 O at 1.48–1.61 Å
   O: 1 to 2 P at 1.48–1.61 Å, 0 to 3 Tl at 2.64–3.06 Å


TlS polymorphs (±0.3 kcal/mol)

A) Pm-3m, 43.3 Å³ per formula unit, relative energy 14.6 kcal/mol; a = 3.512 Å
   Tl: 8 S at 3.04 Å
   S: 8 Tl at 3.04 Å
B) P4_12_12, 55.0 Å³ per formula unit, relative energy 0.5 kcal/mol; a = 7.769 Å, c = 29.147 Å
   Tl: 4 to 7 S at 2.49–3.43 Å
   S: 5 to 6 Tl at 2.49–3.43 Å
C) I4/mcm, 50.1 Å³ per formula unit, relative energy 0.0 kcal/mol; a = 7.686 Å, c = 6.779 Å
   Tl: 4 to 8 S at 2.55–3.30 Å
   S: 6 Tl at 2.55–3.30 Å


TlScMo2O8 polymorphs (±7 meV/atom)

1) P-3m1, 213.0 Å³ per formula unit, relative energy 12 meV/atom; a = 5.793 Å, c = 7.328 Å
   Sc: 6 O at 2.08 Å
   Tl: 6 O at 2.92 Å
   Mo: 4 O at 1.72–1.78 Å
   O: 1 Mo at 1.72–1.78 Å, 0 to 1 Sc at 2.08 Å, 0 to 1 Tl at 2.92 Å

2) Pnma, 189.7 Å³ per formula unit, relative energy 0 meV/atom; a = 14.848 Å, b = 5.816 Å, c = 8.789 Å
   Sc: 6 O at 2.07–2.10 Å
   Tl: 5 O at 2.65–3.00 Å
   Mo: 4 O at 1.72–1.79 Å
   O: 1 Mo at 1.72–1.79 Å, 0 to 1 Sc at 2.07–2.10 Å, 0 to 1 Tl at 2.65–3.00 Å


TlScO2 polymorphs

a) P6_3/mmc, 57.1 Å³ per formula unit, relative energy 0 meV/atom; a = 3.218 Å, c = 12.741 Å
   Sc (0.000, 0.000, 0.500): 6 O at 2.14 Å
   Tl (0.333, 0.667, 0.250): 6 O at 2.83 Å
   O (0.333, 0.667, 0.583): 3 Sc at 2.14 Å, 3 Tl at 2.83 Å
b) R-3m, 57.4 Å³ per formula unit, relative energy 6 meV/atom; a = 3.220 Å, c = 19.158 Å
   Sc (0.333, 0.667, 0.167): 6 O at 2.14 Å
   Tl (0.000, 0.000, 0.000): 6 O at 2.83 Å
   O (0.667, 0.333, 0.112): 3 Sc at 2.14 Å, 3 Tl at 2.83 Å